Relaxed crystal structures (computed, ±0.07 eV per atom)

### ThAuSi
Space group P-6m2 (No. 187), 3 atoms in the conventional cell
Cell: a = 4.249 Å, c = 4.146 Å
Th ×1 at 0.0000 0.0000 0.5000; neighbours 6 Si at 3.21 Å, 6 Au at 3.21 Å, 8 Th at 4.15–4.25 Å
Si ×1 at 0.3333 0.6667 0.0000; neighbours 3 Au at 2.45 Å, 6 Th at 3.21 Å
Au ×1 at 0.6667 0.3333 0.0000; neighbours 3 Si at 2.45 Å, 6 Th at 3.21 Å
Volume 64.8 Å³ per formula unit, formation energy -2.51 eV per formula unit

---

### UAu2Si2
Space group I4/mmm (No. 139), 10 atoms in the conventional cell
Cell: a = 4.177 Å, c = 10.356 Å
U ×2 at 0.5000 0.5000 0.5000; neighbours 8 Si at 3.17 Å, 8 Au at 3.33 Å, 4 U at 4.18 Å
Si ×4 at 0.0000 0.0000 0.6105; neighbours 1 Si at 2.29 Å, 4 Au at 2.54 Å, 4 U at 3.17 Å
Au ×4 at 0.0000 0.5000 0.7500; neighbours 4 Si at 2.54 Å, 4 Au at 2.95 Å, 4 U at 3.33 Å
Volume 90.3 Å³ per formula unit, formation energy -1.72 eV per formula unit

---

### UAu2Si2
Space group P4/nmm (No. 129), 10 atoms in the conventional cell, origin choice 2
Cell: a = 4.312 Å, c = 9.905 Å
U ×2 at 0.2500 0.2500 0.2547; neighbours 8 Si at 3.25–3.27 Å, 9 Au at 3.28–3.65 Å, 4 U at 4.31 Å
Si ×2 at 0.2500 0.7500 0.5000; neighbours 4 Au at 2.48 Å, 4 U at 3.25 Å
Si ×2 at 0.2500 0.2500 0.8654; neighbours 5 Au at 2.40–2.54 Å, 4 U at 3.27 Å
Au ×2 at 0.2500 0.7500 0.0000; neighbours 4 Si at 2.54 Å, 4 Au at 3.05 Å, 4 U at 3.32 Å
Au ×2 at 0.2500 0.2500 0.6235; neighbours 5 Si at 2.40–2.48 Å, 5 U at 3.28–3.65 Å
Volume 92.1 Å³ per formula unit, formation energy -1.44 eV per formula unit

---

### YAu2Si2
Space group I4/mmm (No. 139), 10 atoms in the conventional cell
Cell: a = 4.212 Å, c = 10.114 Å
Y ×2 at 0.5000 0.5000 0.5000; neighbours 8 Si at 3.19 Å, 8 Au at 3.29 Å, 4 Y at 4.21 Å
Si ×4 at 0.0000 0.0000 0.3875; neighbours 1 Si at 2.28 Å, 4 Au at 2.52 Å, 4 Y at 3.19 Å
Au ×4 at 0.5000 0.0000 0.2500; neighbours 4 Si at 2.52 Å, 4 Au at 2.98 Å, 4 Y at 3.29 Å
Volume 89.7 Å³ per formula unit, formation energy -2.77 eV per formula unit

---

### YbAu2Si2
Space group I4/mmm (No. 139), 10 atoms in the conventional cell
Cell: a = 4.256 Å, c = 10.051 Å
Yb ×2 at 0.5000 0.5000 0.5000; neighbours 8 Si at 3.22 Å, 8 Au at 3.29 Å, 4 Yb at 4.26 Å
Si ×4 at 0.0000 0.0000 0.6136; neighbours 1 Si at 2.28 Å, 4 Au at 2.53 Å, 4 Yb at 3.22 Å
Au ×4 at 0.5000 0.0000 0.7500; neighbours 4 Si at 2.53 Å, 4 Au at 3.01 Å, 4 Yb at 3.29 Å
Volume 91.0 Å³ per formula unit, formation energy -2.28 eV per formula unit

---

### SmAu6
Space group P4_2/ncm (No. 138), 56 atoms in the conventional cell, origin choice 2
Cell: a = 10.343 Å, c = 9.663 Å
Sm ×8 at 0.0753 0.0753 0.7134; neighbours 16 Au at 2.98–3.72 Å, 1 Sm at 4.68 Å
Au ×8 at 0.8538 0.8538 0.8212; neighbours 8 Au at 2.75–3.04 Å, 3 Sm at 2.99–3.40 Å
Au ×16 at 0.7000 0.3753 0.8564; neighbours 10 Au at 2.74–3.09 Å, 2 Sm at 3.18–3.21 Å
Au ×16 at 0.9873 0.3185 0.9204; neighbours 9 Au at 2.74–3.39 Å, 3 Sm at 3.02–3.34 Å
Au ×4 at 0.2500 0.2500 0.4335; neighbours 8 Au at 2.81–2.89 Å, 4 Sm at 3.33–3.72 Å
Au ×4 at 0.5000 0.5000 0.0000; neighbours 10 Au at 2.75–3.39 Å, 2 Sm at 2.98 Å
Volume 129.2 Å³ per formula unit, formation energy -2.86 eV per formula unit